Lowest-energy products of mixtures of solids, 0 K (computed, machine-learned potential)

BI3 + HgI2: no products of lower energy found
3 EuO + 2 Ir = EuIr2 + Eu2O3   -2 ± 15 kJ/mol
SnSe + GeSe2: no products of lower energy found
TlBr + Os: no products of lower energy found
Pr2Se3 + BeSe: no products of lower energy found
GaBr3 + OsBr4: no products of lower energy found
2 K2S + 3 TcS2 = 2 KS + K2Tc3S6   -117 ± 30 kJ/mol
HgBr2 + CuBr2: no products of lower energy found


BI3 + MnI2: no products of lower energy found

SiO2 + Re: no products of lower energy found


BI3 + PtI4: no products of lower energy found

5 CuSe + 5 Pd → PdCu3 + PdSe + Cu2Pd3Se4
Formation energies (kJ/mol): CuSe -41.8; Pd 0.0; PdCu3 -48.4; PdSe -74.8; Cu2Pd3Se4 -297.1.
ΔE = 1×(-48.4) + 1×(-74.8) + 1×(-297.1) − 5×(-41.8) − 5×(0.0) ≈ -211 ± 60 kJ/mol

Rb2Te + W: no products of lower energy found


BI3 + PrI3: no products of lower energy found
3 PdI2 + 2 Dy → 3 Pd + 2 DyI3   -224 ± 5 kcal/mol
Al2S3 + 6 Li → 2 Al + 3 Li2S   -168 ± 9 kcal/mol
TaCl5 + RbCl → RbTaCl6   -13 ± 1.3 kcal/mol
Nd2Te3 + NiTe: no products of lower energy found
CdI2 + BeI2: no products of lower energy found